# Relaxed crystal structures (calculated, machine-learned potential, ±0.03 eV per atom)

Li3MnB2O6
Space group P2_1/c (No. 14), 48 atoms in the conventional cell
Cell: a = 5.656 Å, b = 8.081 Å, c = 10.756 Å, β = 118.10 °
Li ×4; neighbours 4 O at 1.94–2.04 Å
Li ×4; neighbours 5 O at 1.99–2.33 Å
Li ×4; neighbours 3 O at 1.85–1.93 Å
Mn ×4; neighbours 5 O at 1.91–2.03 Å
B ×4; neighbours 3 O at 1.36–1.39 Å
B ×4; neighbours 3 O at 1.35–1.40 Å
O ×4; neighbours 1 B at 1.39 Å, 2 Li at 1.93 Å, 1 Mn at 1.97 Å
O ×4; neighbours 1 B at 1.37 Å, 2 Li at 1.87–2.06 Å, 1 Mn at 2.03 Å
O ×4; neighbours 1 B at 1.36 Å, 1 Mn at 1.98 Å, 2 Li at 2.04–2.33 Å
O ×4; neighbours 1 B at 1.40 Å, 1 Mn at 1.91 Å, 2 Li at 1.95–2.03 Å
O ×4; neighbours 1 B at 1.39 Å, 1 Mn at 1.91 Å, 1 Li at 1.99 Å
O ×4; neighbours 1 B at 1.35 Å, 3 Li at 1.85–2.00 Å
Volume 108.4 Å³ per formula unit, formation energy -29.40 eV per formula unit

Li2Mn3B3O9
Space group P1 (No. 1), 34 atoms in the conventional cell
Cell: a = 6.130 Å, b = 8.109 Å, c = 8.539 Å, α = 116.48 °, β = 110.28 °, γ = 92.92 °
Li ×1; neighbours 4 O at 1.91–1.96 Å
Li ×1; neighbours 4 O at 1.92–2.05 Å
Li ×1; neighbours 4 O at 1.85–2.04 Å
Li ×1; neighbours 4 O at 1.91–2.04 Å
Mn ×1; neighbours 5 O at 1.90–1.98 Å
Mn ×1; neighbours 5 O at 2.03–2.30 Å
Mn ×1; neighbours 6 O at 2.08–2.38 Å
Mn ×1; neighbours 5 O at 1.90–2.07 Å
Mn ×1; neighbours 6 O at 2.09–2.51 Å
Mn ×1; neighbours 5 O at 1.97–2.17 Å
B ×1; neighbours 3 O at 1.36–1.39 Å
B ×1; neighbours 3 O at 1.35–1.40 Å
B ×1; neighbours 3 O at 1.34–1.39 Å
B ×1; neighbours 3 O at 1.36–1.40 Å
B ×1; neighbours 3 O at 1.36–1.39 Å
B ×1; neighbours 3 O at 1.36–1.39 Å
O ×1; neighbours 1 B at 1.39 Å, 2 Li at 1.92 Å, 1 Mn at 2.07 Å
O ×1; neighbours 1 B at 1.39 Å, 2 Li at 1.91–1.93 Å, 1 Mn at 2.08 Å
O ×1; neighbours 1 B at 1.35 Å, 1 Li at 1.96 Å, 2 Mn at 2.14–2.26 Å
O ×1; neighbours 1 B at 1.36 Å, 1 Li at 1.98 Å, 2 Mn at 2.10–2.21 Å
O ×1; neighbours 1 B at 1.39 Å, 2 Mn at 1.90–2.22 Å
O ×1; neighbours 1 B at 1.38 Å, 2 Mn at 1.95–2.36 Å, 1 Li at 2.04 Å
O ×1; neighbours 1 B at 1.37 Å, 1 Li at 1.90 Å, 2 Mn at 2.09–2.38 Å
O ×1; neighbours 1 B at 1.36 Å, 1 Li at 1.85 Å, 1 Mn at 1.97 Å
O ×1; neighbours 1 B at 1.40 Å, 2 Mn at 1.96–2.21 Å, 1 Li at 2.04 Å
O ×1; neighbours 1 B at 1.38 Å, 2 Mn at 1.90–2.14 Å
O ×1; neighbours 1 B at 1.38 Å, 1 Li at 1.92 Å, 1 Mn at 1.97 Å
O ×1; neighbours 1 B at 1.36 Å, 1 Li at 1.91 Å, 2 Mn at 2.03–2.51 Å
O ×1; neighbours 1 B at 1.39 Å, 1 Li at 1.92 Å, 2 Mn at 1.96–2.18 Å
O ×1; neighbours 1 B at 1.38 Å, 2 Mn at 1.93–2.17 Å
O ×1; neighbours 1 B at 1.39 Å, 2 Mn at 1.93–2.30 Å, 1 Li at 1.96 Å
O ×1; neighbours 1 B at 1.40 Å, 2 Mn at 1.98–2.18 Å, 1 Li at 2.05 Å
O ×1; neighbours 1 B at 1.34 Å, 2 Mn at 2.09–2.20 Å
O ×1; neighbours 1 B at 1.36 Å, 1 Li at 1.94 Å, 2 Mn at 2.15–2.17 Å
Volume 172.8 Å³ per formula unit, formation energy -40.66 eV per formula unit

LiMn3B3O9
Space group P-1 (No. 2), 32 atoms in the conventional cell
Cell: a = 5.167 Å, b = 5.750 Å, c = 11.812 Å, α = 82.99 °, β = 81.02 °, γ = 89.79 °
Li ×2; neighbours 4 O at 1.83–2.07 Å
Mn ×2; neighbours 5 O at 1.89–2.07 Å
Mn ×2; neighbours 5 O at 1.85–2.29 Å
Mn ×2; neighbours 5 O at 2.02–2.19 Å
B ×2; neighbours 3 O at 1.33–1.42 Å
B ×2; neighbours 3 O at 1.36–1.42 Å
B ×2; neighbours 3 O at 1.36–1.38 Å
O ×2; neighbours 1 B at 1.39 Å, 2 Mn at 1.89–2.13 Å
O ×2; neighbours 1 B at 1.33 Å, 1 Li at 1.89 Å, 1 Mn at 2.02 Å
O ×2; neighbours 1 B at 1.36 Å, 1 Li at 1.98 Å, 2 Mn at 2.07–2.19 Å
O ×2; neighbours 1 B at 1.42 Å, 2 Mn at 1.95 Å
O ×2; neighbours 1 B at 1.36 Å, 1 Mn at 1.85 Å
O ×2; neighbours 1 B at 1.42 Å, 2 Mn at 1.93–2.29 Å, 1 Li at 2.07 Å
O ×2; neighbours 1 B at 1.37 Å, 2 Mn at 1.93–2.14 Å
O ×2; neighbours 1 B at 1.36 Å, 1 Li at 1.83 Å, 1 Mn at 1.89 Å
O ×2; neighbours 1 B at 1.38 Å, 2 Mn at 1.93–2.11 Å
Volume 172.0 Å³ per formula unit, formation energy -37.31 eV per formula unit

Li3MnB5O10
Space group P-1 (No. 2), 38 atoms in the conventional cell
Cell: a = 6.863 Å, b = 7.195 Å, c = 9.177 Å, α = 99.91 °, β = 101.58 °, γ = 117.92 °
Li ×2; neighbours 4 O at 1.88–2.48 Å
Li ×2; neighbours 5 O at 2.01–2.42 Å
Li ×2; neighbours 4 O at 1.85–2.16 Å
Mn ×2; neighbours 6 O at 2.08–2.31 Å
B ×2; neighbours 3 O at 1.32–1.40 Å
B ×2; neighbours 4 O at 1.46 Å
B ×2; neighbours 3 O at 1.33–1.40 Å
B ×2; neighbours 3 O at 1.34–1.40 Å
B ×2; neighbours 3 O at 1.32–1.41 Å
O ×2; neighbours 1 B at 1.32 Å, 2 Li at 1.97–2.01 Å, 1 Mn at 2.08 Å
O ×2; neighbours 2 B at 1.40–1.47 Å, 2 Li at 1.99–2.16 Å
O ×2; neighbours 2 B at 1.39–1.47 Å, 1 Mn at 2.26 Å, 1 Li at 2.48 Å
O ×2; neighbours 1 B at 1.33 Å, 1 Li at 2.02 Å, 1 Mn at 2.10 Å
O ×2; neighbours 1 B at 1.34 Å, 1 Li at 2.03 Å, 2 Mn at 2.18–2.20 Å
O ×2; neighbours 2 B at 1.41–1.46 Å, 1 Mn at 2.31 Å, 1 Li at 2.42 Å
O ×2; neighbours 1 B at 1.32 Å, 3 Li at 1.85–2.38 Å
O ×2; neighbours 2 B at 1.37–1.46 Å, 1 Li at 1.98 Å
O ×2; neighbours 2 B at 1.39 Å
O ×2; neighbours 2 B at 1.40 Å, 1 Li at 2.07 Å
Volume 186.7 Å³ per formula unit, formation energy -49.55 eV per formula unit

# Crystal structures of Li2Mn3B3O9 (±7 meV/atom)

a) P-1, 176.7 Å³ per formula unit, relative energy 2 meV/atom; a = 6.052 Å, b = 7.684 Å, c = 8.801 Å, α = 109.8 °, β = 105.9 °, γ = 100.3 °
   Li: 4 O at 1.88–1.98 Å
   Mn: 5 O at 1.92–2.27 Å
   B: 3 O at 1.35–1.43 Å
   O: 1 B at 1.35–1.43 Å, 0 to 2 Li at 1.88–1.98 Å, 1 to 2 Mn at 1.92–2.27 Å

b) P1, 174.3 Å³ per formula unit, relative energy 40 meV/atom; a = 6.159 Å, b = 8.547 Å, c = 13.908 Å, α = 89.3 °, β = 89.3 °, γ = 72.3 °
   Li: 4 O at 1.86–2.10 Å
   Mn: 5 O at 1.89–2.32 Å
   B: 3 O at 1.34–1.40 Å
   O: 1 B at 1.34–1.40 Å, 0 to 2 Li at 1.86–2.10 Å, 1 to 2 Mn at 1.89–2.32 Å

c) P3_2, 175.4 Å³ per formula unit, relative energy 32 meV/atom; a = 8.106 Å, c = 9.250 Å
   Li: 4 O at 1.85–2.01 Å
   Mn: 5 O at 1.91–2.26 Å
   B: 3 O at 1.36–1.40 Å
   O: 1 B at 1.36–1.40 Å, 0 to 2 Li at 1.85–2.01 Å, 1 to 2 Mn at 1.91–2.26 Å

d) P-1, 174.8 Å³ per formula unit, relative energy 0 meV/atom; a = 5.769 Å, b = 7.989 Å, c = 8.831 Å, α = 111.5 °, β = 101.9 °, γ = 103.1 °
   Li: 4 O at 1.82–2.07 Å
   Mn: 5 to 6 O at 1.92–2.48 Å
   B: 3 O at 1.35–1.40 Å
   O: 1 B at 1.35–1.40 Å, 0 to 2 Li at 1.82–2.07 Å, 1 to 2 Mn at 1.92–2.48 Å